# Crystal structure (calculated, from a machine-learned potential, ±0.05 eV/atom)

### Ti2Co
Space group Imma (No. 74), 12 atoms in the conventional cell
Cell: a = 5.078 Å, b = 5.342 Å, c = 6.513 Å
Ti ×4 at 0.5000 0.7500 0.8916
Ti ×4 at 0.5000 0.0000 0.5000
Co ×4 at 0.7500 0.7500 0.2500
Volume 44.2 Å³ per formula unit, formation energy -0.234 eV/atom

VCo3
Space group R-3m (No. 166), 12 atoms in the conventional cell
Cell: a = 2.528 Å, c = 24.775 Å
V ×3 at 0.0000 0.0000 0.0000; neighbours 6 V at 2.53 Å, 12 Co at 2.59–3.62 Å
Co ×6 at 0.6667 0.3333 0.0862; neighbours 9 Co at 2.47–2.53 Å, 6 V at 2.59–3.62 Å
Co ×3 at 0.3333 0.6667 0.1667; neighbours 12 Co at 2.47–2.53 Å
Volume 45.7 Å³ per formula unit, formation energy 0.066 eV/atom